# Mixtures of solids and their lowest-energy products at 0 K (calculated, machine-learned potential)

Li2Te + Ce: no products of lower energy found
Cr2Se3 + PbSe: no products of lower energy found
3 GeTe + 2 Al → 3 Ge + Al2Te3   -235 ± 30 kJ/mol
2 TiS2 + P2S5 → TiS3 + TiP2S6   -33 ± 30 kJ/mol

* * *

Li2Te + Pr: no products of lower energy found

3 PbCl4 + 4 Cr ⟶ Pb + 4 CrCl2 + 2 PbCl2
Formation energies (kJ/mol): PbCl4 −346.2; Cr 0.0; Pb 0.0; CrCl2 −403.6; PbCl2 −358.7.
ΔE = 1×(0.0) + 4×(−403.6) + 2×(−358.7) − 3×(−346.2) − 4×(0.0) ≈ −1293 ± 40 kJ/mol

2 SiTe2 + OsTe2 ⟶ 6 Te + OsSi2
Formation energies (kJ/mol): SiTe2 7.4; OsTe2 −49.5; Te 0.0; OsSi2 −112.4.
ΔE = 6×(0.0) + 1×(−112.4) − 2×(7.4) − 1×(−49.5) ≈ −78 ± 30 kJ/mol

NiS + 2 PbS2 ⟶ S + NiS2 + 2 PbS
Formation energies (kJ/mol): NiS −91.8; PbS2 −88.9; S 0.0; NiS2 −118.5; PbS −95.5.
ΔE = 1×(0.0) + 1×(−118.5) + 2×(−95.5) − 1×(−91.8) − 2×(−88.9) ≈ −40 ± 30 kJ/mol

WCl4 + 2 Ca ⟶ W + 2 CaCl2
Formation energies (kJ/mol): WCl4 −467; Ca 0; W 0; CaCl2 −801.
ΔE = 1×(0) + 2×(−801) − 1×(−467) − 2×(0) = −1135 ± 13 kJ/mol

Hg2F2 + 2 Li ⟶ 2 Hg + 2 LiF
Formation energies (kJ/mol): Hg2F2 −488; Li 0; Hg 0; LiF −620.
ΔE = 2×(0) + 2×(−620) − 1×(−488) − 2×(0) = −752 ± 11 kJ/mol

AlF3 + InF3: no products of lower energy found

Tb2Te3 + RuTe2: no products of lower energy found